# Relaxed crystal structures (calculated, ±1.5 kcal/mol per atom)

### PuPt5
Space group F-43m (No. 216), 24 atoms in the conventional cell
Cell: a = 7.419 Å
Pu ×4 at 0.5000 0.5000 0.0000; neighbours 16 Pt at 3.08–3.21 Å
Pt ×4 at 0.7500 0.7500 0.2500; neighbours 12 Pt at 3.07 Å, 4 Pu at 3.21 Å
Pt ×16 at 0.8755 0.8755 0.6245; neighbours 9 Pt at 2.61–3.07 Å, 3 Pu at 3.08 Å
Volume 102.1 Å³ per formula unit, formation energy -72 kcal/mol

---

### PuPt2
Space group Fd-3m (No. 227), 24 atoms in the conventional cell, origin choice 2
Cell: a = 7.625 Å
Pu ×8 at 0.8750 0.3750 0.8750; neighbours 12 Pt at 3.16 Å, 4 Pu at 3.30 Å
Pt ×16 at 0.0000 0.5000 0.5000; neighbours 6 Pt at 2.70 Å, 6 Pu at 3.16 Å
Volume 55.4 Å³ per formula unit, formation energy -66 kcal/mol

---

### PuPt4
Space group Cmmm (No. 65), 10 atoms in the conventional cell
Cell: a = 5.348 Å, b = 8.348 Å, c = 4.294 Å
Pu ×2 at 0.5000 0.5000 0.5000; neighbours 14 Pt at 2.85–3.28 Å, 2 Pu at 4.29 Å
Pt ×4 at 0.5000 0.8420 0.5000; neighbours 7 Pt at 2.64–3.08 Å, 3 Pu at 2.85–2.98 Å
Pt ×4 at 0.2500 0.2500 0.0000; neighbours 6 Pt at 2.64–2.67 Å, 4 Pu at 3.28 Å
Volume 95.8 Å³ per formula unit, formation energy -42 kcal/mol

---

### Pu2Pt2Sn
Space group P4/mbm (No. 127), 10 atoms in the conventional cell
Cell: a = 7.580 Å, c = 3.823 Å
Pu ×4 at 0.3268 0.8268 0.5000; neighbours 6 Pt at 2.85–3.00 Å, 4 Sn at 3.39 Å, 7 Pu at 3.71–3.97 Å
Sn ×2 at 0.5000 0.5000 0.0000; neighbours 4 Pt at 2.98 Å, 8 Pu at 3.39 Å
Pt ×4 at 0.1293 0.6293 0.0000; neighbours 1 Pt at 2.77 Å, 6 Pu at 2.85–3.00 Å, 2 Sn at 2.98 Å
Volume 109.8 Å³ per formula unit, formation energy -105 kcal/mol

---

### Rb3Pt
Space group Pm-3m (No. 221), 4 atoms in the conventional cell
Cell: a = 5.328 Å
Rb ×3 at 0.5000 0.5000 0.0000; neighbours 14 Rb at 3.77–5.33 Å, 4 Pt at 3.77 Å
Pt ×1 at 0.0000 0.0000 0.0000; neighbours 12 Rb at 3.77 Å
Volume 151.3 Å³ per formula unit, formation energy 30 kcal/mol

---

### RbPt2Se3
Space group R-3m (No. 166), 36 atoms in the conventional cell
Cell: a = 7.326 Å, c = 20.007 Å
Rb ×6 at 0.6667 0.3333 0.1339; neighbours 9 Se at 3.48–3.93 Å
Pt ×3 at 0.0000 0.0000 0.0000; neighbours 6 Se at 2.50 Å
Pt ×9 at 0.5000 0.0000 0.0000; neighbours 4 Se at 2.44 Å
Se ×18 at 0.4964 0.9927 0.2703; neighbours 3 Pt at 2.44–2.50 Å, 3 Rb at 3.48–3.93 Å
Volume 155.0 Å³ per formula unit, formation energy -92 kcal/mol